# Relaxed crystal structures (computed, ±0.7 kcal/mol per atom)

RbBe2F5
Space group C2 (No. 5), 16 atoms in the conventional cell
Cell: a = 8.133 Å, b = 4.467 Å, c = 6.115 Å, β = 94.65 °
Rb ×2; neighbours 10 F at 2.79–3.28 Å
Be ×4; neighbours 4 F at 1.48–1.57 Å
F ×4; neighbours 1 Be at 1.48 Å, 3 Rb at 2.79–2.93 Å
F ×4; neighbours 2 Be at 1.56 Å, 1 Rb at 3.27 Å
F ×2; neighbours 2 Be at 1.57 Å, 2 Rb at 3.28 Å
Volume 110.7 Å³ per formula unit, formation energy -645 kcal/mol

---

RbBeYF6
Space group P2_1/m (No. 11), 18 atoms in the conventional cell
Cell: a = 6.396 Å, b = 5.811 Å, c = 7.139 Å, β = 113.66 °
Rb ×2; neighbours 14 F at 2.81–3.58 Å
Y ×2; neighbours 8 F at 2.24–2.35 Å
Be ×2; neighbours 4 F at 1.53–1.55 Å
F ×4; neighbours 1 Be at 1.55 Å, 1 Y at 2.24 Å, 2 Rb at 2.99–3.13 Å
F ×2; neighbours 1 Be at 1.53 Å, 1 Y at 2.27 Å, 3 Rb at 3.22–3.58 Å
F ×4; neighbours 2 Y at 2.25 Å, 2 Rb at 2.81–2.86 Å
F ×2; neighbours 1 Be at 1.55 Å, 1 Y at 2.35 Å, 3 Rb at 3.00–3.30 Å
Volume 121.5 Å³ per formula unit, formation energy -815 kcal/mol

---

Rb2Be3Zn2F12
Space group P2_13 (No. 198), 76 atoms in the conventional cell
Cell: a = 9.964 Å
Rb ×4; neighbours 12 F at 2.87–3.55 Å
Rb ×4; neighbours 15 F at 2.91–3.42 Å
Be ×12; neighbours 4 F at 1.53–1.55 Å
Zn ×4; neighbours 6 F at 2.00–2.03 Å
Zn ×4; neighbours 6 F at 2.01–2.03 Å
F ×12; neighbours 1 Be at 1.54 Å, 1 Zn at 2.01 Å, 2 Rb at 2.87–3.42 Å
F ×12; neighbours 1 Be at 1.55 Å, 1 Zn at 2.03 Å, 3 Rb at 3.11–3.21 Å
F ×12; neighbours 1 Be at 1.55 Å, 1 Zn at 2.03 Å, 3 Rb at 2.95–3.55 Å
F ×12; neighbours 1 Be at 1.53 Å, 1 Zn at 2.00 Å, 1 Rb at 2.91 Å
Volume 247.3 Å³ per formula unit, formation energy -1414 kcal/mol

---

RbBe3ZnF9
Space group P-6c2 (No. 188), 28 atoms in the conventional cell
Cell: a = 6.644 Å, c = 9.623 Å
Rb ×2; neighbours 12 F at 2.81–3.46 Å
Be ×6; neighbours 4 F at 1.52–1.58 Å
Zn ×2; neighbours 6 F at 2.01 Å
F ×12; neighbours 1 Be at 1.52 Å, 1 Zn at 2.01 Å, 1 Rb at 2.81 Å
F ×6; neighbours 2 Be at 1.56–1.58 Å, 2 Rb at 3.46 Å
Volume 184.0 Å³ per formula unit, formation energy -1081 kcal/mol